Solid-state reactions, energies at 0 K (calculated)

4 Li3N + 3 HfTe2 -> 6 Li2Te + Hf3N4
Formation energies (kJ/mol): Li3N -168; HfTe2 -287; Li2Te -348; Hf3N4 -1191.
ΔE = 6×(-348) + 1×(-1191) − 4×(-168) − 3×(-287) = -1746 ± 80 kJ/mol

2 AlCl3 + Y2S3 -> Al2S3 + 2 YCl3
Formation energies (kJ/mol): AlCl3 -711; Y2S3 -1175; Al2S3 -638; YCl3 -1018.
ΔE = 1×(-638) + 2×(-1018) − 2×(-711) − 1×(-1175) = -77 ± 30 kJ/mol

2 NdCl3 + Lu2S3 -> Nd2S3 + 2 LuCl3
Formation energies (kJ/mol): NdCl3 -1037.63; Lu2S3 -1127.90; Nd2S3 -1168.16; LuCl3 -953.22.
ΔE = 1×(-1168.16) + 2×(-953.22) − 2×(-1037.63) − 1×(-1127.90) ≈ 129 ± 30 kJ/mol

3 BeO + 2 LuN -> Be3N2 + Lu2O3
Formation energies (kJ/mol): BeO -610.8; LuN -386.6; Be3N2 -601.0; Lu2O3 -1917.4.
ΔE = 1×(-601.0) + 1×(-1917.4) − 3×(-610.8) − 2×(-386.6) ≈ 87 ± 30 kJ/mol

Li2S + MgCl2 -> 2 LiCl + MgS
Formation energies (kJ/mol): Li2S -447; MgCl2 -644; LiCl -410; MgS -337.
ΔE = 2×(-410) + 1×(-337) − 1×(-447) − 1×(-644) = -66 ± 13 kJ/mol

3 K2Se + Al2O3 -> 3 K2O + Al2Se3
Formation energies (kJ/mol): K2Se -370.7; Al2O3 -1684.9; K2O -350.1; Al2Se3 -508.5.
ΔE = 3×(-350.1) + 1×(-508.5) − 3×(-370.7) − 1×(-1684.9) ≈ 1238 ± 40 kJ/mol

3 AgCl + GdBr3 → 3 AgBr + GdCl3   -104 ± 7 kJ/mol
3 MgSe + 2 GdBr3 → 3 MgBr2 + Gd2Se3   -78 ± 40 kJ/mol
2 RbF + BeI2 → 2 RbI + BeF2   -377 ± 5 kJ/mol
K2O + MgCl2 → 2 KCl + MgO   -484 ± 10 kJ/mol